## Crystal structures (calculated, from a machine-learned potential, ±1.2 kcal/mol per atom)

### Cs2PdI2Br4
Space group Immm (No. 71), 18 atoms in the conventional cell
Cell: a = 8.319 Å, b = 8.376 Å, c = 8.947 Å
Cs ×4 at 0.0000 0.0000 0.7508
Pd ×2 at 0.5000 0.0000 0.5000
I ×4 at 0.5000 0.0000 0.8447
Br ×8 at 0.7935 0.7053 0.0000
Volume 311.7 Å³ per formula unit, formation energy -230 kcal/mol

### SnCl
Space group P6_3mc (No. 186), 4 atoms in the conventional cell
Cell: a = 3.395 Å, c = 10.120 Å
Sn ×2 at 0.3333 0.6667 0.3096
Cl ×2 at 0.3333 0.6667 0.0654
Volume 50.5 Å³ per formula unit, formation energy -28 kcal/mol

### Li2Ti2VO6
Space group P-1 (No. 2), 33 atoms in the conventional cell
Cell: a = 6.577 Å, b = 6.627 Å, c = 8.327 Å, α = 70.84 °, β = 70.83 °, γ = 82.89 °
Li ×2 at 0.6734 0.9969 0.8303
Li ×2 at 0.6761 0.3281 0.4960
Li ×2 at 0.9958 0.3366 0.1658
Ti ×2 at 0.6837 0.9925 0.3274
Ti ×2 at 0.6764 0.3315 0.9971
Ti ×2 at 0.6834 0.6646 0.6597
V ×1 at 0.0000 0.0000 0.0000
V ×2 at 0.0095 0.3201 0.6732
O ×2 at 0.0098 0.9941 0.7547
O ×2 at 0.3454 0.6904 0.7529
O ×2 at 0.9856 0.6489 0.5867
O ×2 at 0.9768 0.3328 0.9251
O ×2 at 0.3351 0.9772 0.9130
O ×2 at 0.3510 0.0197 0.4196
O ×2 at 0.3474 0.3504 0.0946
O ×2 at 0.6610 0.6779 0.4306
O ×2 at 0.6805 0.3468 0.7554
Volume 107.9 Å³ per formula unit, formation energy -717 kcal/mol

### EuSb2
Space group P2_1/m (No. 11), 6 atoms in the conventional cell
Cell: a = 4.719 Å, b = 4.266 Å, c = 8.933 Å, β = 103.30 °
Eu ×2 at 0.4113 0.7500 0.2913
Sb ×2 at 0.0487 0.7500 0.6157
Sb ×2 at 0.2034 0.2500 0.9855
Volume 87.5 Å³ per formula unit, formation energy -58 kcal/mol